Crystal structures (calculated, machine-learned potential, ±0.03 eV/atom)

### Cu7YO12
Space group Im-3 (No. 204), 40 atoms in the conventional cell
Cell: a = 7.219 Å
Y ×2 at 0.5000 0.5000 0.5000; neighbours 12 O at 2.53 Å
Cu ×8 at 0.7500 0.2500 0.7500; neighbours 6 O at 1.94 Å
Cu ×6 at 0.5000 0.0000 0.5000; neighbours 4 O at 1.86 Å
O ×24 at 0.1937 0.6700 0.5000; neighbours 3 Cu at 1.86–1.94 Å, 1 Y at 2.53 Å
Volume 188.1 Å³ per formula unit, formation energy -0.967 eV/atom

---

### CuY2O4
Space group I4/mmm (No. 139), 14 atoms in the conventional cell
Cell: a = 3.837 Å, c = 11.532 Å
Y ×4 at 0.0000 0.0000 0.3491; neighbours 8 O at 2.23–2.59 Å
Cu ×2 at 0.0000 0.0000 0.0000; neighbours 4 O at 1.92 Å
O ×4 at 0.5000 0.0000 0.5000; neighbours 2 Cu at 1.92 Å, 4 Y at 2.59 Å
O ×4 at 0.0000 0.5000 0.2500; neighbours 4 Y at 2.23 Å
Volume 84.9 Å³ per formula unit, formation energy -3.047 eV/atom

---

### Cu3YO6
Space group P2_1 (No. 4), 20 atoms in the conventional cell
Cell: a = 3.536 Å, b = 8.575 Å, c = 8.117 Å, β = 94.44 °
Y ×2 at 0.8571 0.9717 0.8335; neighbours 6 O at 2.23–2.29 Å
Cu ×2 at 0.9190 0.4127 0.7377; neighbours 4 O at 1.82–1.87 Å
Cu ×2 at 0.6167 0.1612 0.2014; neighbours 4 O at 1.79–1.89 Å
Cu ×2 at 0.3440 0.2073 0.5447; neighbours 4 O at 1.78–1.87 Å
O ×2 at 0.4093 0.4670 0.6909; neighbours 3 Cu at 1.86–1.89 Å
O ×2 at 0.1476 0.7701 0.4343; neighbours 3 Cu at 1.84–1.87 Å
O ×2 at 0.6522 0.6049 0.2639; neighbours 1 Cu at 1.78 Å, 2 Y at 2.23–2.27 Å
O ×2 at 0.3671 0.8310 0.9270; neighbours 1 Cu at 1.79 Å, 2 Y at 2.25–2.29 Å
O ×2 at 0.9831 0.0536 0.0964; neighbours 2 Cu at 1.82–1.85 Å, 1 Y at 2.26 Å
O ×2 at 0.7203 0.7605 0.6736; neighbours 2 Cu at 1.83 Å, 1 Y at 2.26 Å
Volume 122.7 Å³ per formula unit, formation energy -1.254 eV/atom

---

### CuYO3
Space group Cmc2_1 (No. 36), 60 atoms in the conventional cell
Cell: a = 10.759 Å, b = 6.273 Å, c = 10.919 Å
Y ×8 at 0.8331 0.0060 0.7617; neighbours 8 O at 2.26–3.06 Å
Y ×4 at 0.0000 0.4977 0.2294; neighbours 8 O at 2.27–3.17 Å
Cu ×8 at 0.3333 0.8527 0.4999; neighbours 4 O at 1.81–1.89 Å
Cu ×4 at 0.0000 0.1471 0.9954; neighbours 4 O at 1.81–1.89 Å
O ×8 at 0.8329 0.0552 0.9833; neighbours 2 Cu at 1.89 Å, 2 Y at 2.44–3.06 Å
O ×4 at 0.0000 0.5588 0.0184; neighbours 2 Cu at 1.89 Å, 2 Y at 2.34–3.17 Å
O ×8 at 0.6775 0.1692 0.1647; neighbours 1 Cu at 1.81 Å, 3 Y at 2.27–2.30 Å
O ×4 at 0.0000 0.8521 0.6613; neighbours 1 Cu at 1.81 Å, 3 Y at 2.31 Å
O ×8 at 0.1560 0.6638 0.8348; neighbours 1 Cu at 1.81 Å, 3 Y at 2.27–2.29 Å
O ×4 at 0.0000 0.8133 0.3315; neighbours 1 Cu at 1.81 Å, 3 Y at 2.26–2.27 Å
Volume 61.4 Å³ per formula unit, formation energy -2.293 eV/atom

---

### Cu3Y2O6
Space group P-1 (No. 2), 11 atoms in the conventional cell
Cell: a = 3.585 Å, b = 5.398 Å, c = 6.895 Å, α = 85.50 °, β = 80.43 °, γ = 84.59 °
Y ×2 at 0.6479 0.5332 0.2331; neighbours 7 O at 2.21–2.53 Å
Cu ×2 at 0.7122 0.9645 0.6533; neighbours 4 O at 1.90–2.03 Å
Cu ×1 at 0.0000 0.0000 0.0000; neighbours 4 O at 1.85–2.06 Å
O ×2 at 0.5485 0.2455 0.4780; neighbours 2 Cu at 1.90–1.97 Å, 2 Y at 2.21–2.37 Å
O ×2 at 0.2095 0.2870 0.1185; neighbours 2 Cu at 2.03–2.06 Å, 3 Y at 2.36–2.53 Å
O ×2 at 0.8873 0.2116 0.7888; neighbours 2 Cu at 1.85–1.90 Å, 2 Y at 2.24–2.27 Å
Volume 130.7 Å³ per formula unit, formation energy -2.198 eV/atom

---

### CuYO2
Space group P6_3/mmc (No. 194), 8 atoms in the conventional cell
Cell: a = 3.515 Å, c = 11.384 Å
Y ×2 at 0.0000 0.0000 0.0000; neighbours 6 O at 2.27 Å
Cu ×2 at 0.6667 0.3333 0.7500; neighbours 2 O at 1.82 Å
O ×4 at 0.3333 0.6667 0.4098; neighbours 1 Cu at 1.82 Å, 3 Y at 2.27 Å
Volume 60.9 Å³ per formula unit, formation energy -2.727 eV/atom

* * *

Polymorphs of MgCuY2O4 (±5 kJ/mol)

A) Pm, 106.1 Å³ per formula unit, relative energy 0.0 kJ/mol; a = 4.146 Å, b = 4.012 Å, c = 6.596 Å, β = 104.8 °
   Y (0.746, 0.500, 0.733): 7 O at 2.28–2.55 Å
   Y (0.443, 0.000, 0.138): 4 O at 2.21–2.23 Å
   Mg (0.131, 0.000, 0.556): 5 O at 2.01–2.15 Å
   Cu (0.969, 0.500, 0.277): 2 O at 1.91 Å
   O (0.030, 0.000, 0.850): 1 Mg at 2.09 Å, 3 Y at 2.21–2.35 Å
   O (0.595, 0.000, 0.488): 2 Mg at 2.08–2.15 Å, 3 Y at 2.23–2.55 Å
   O (0.589, 0.500, 0.042): 1 Cu at 1.91 Å, 3 Y at 2.23–2.29 Å
   O (0.174, 0.500, 0.574): 1 Cu at 1.92 Å, 2 Mg at 2.01 Å, 2 Y at 2.28–2.33 Å
B) Amm2, 118.3 Å³ per formula unit, relative energy 8.2 kJ/mol; a = 3.689 Å, b = 3.980 Å, c = 16.115 Å
   Y (0.000, 0.000, 0.163): 6 O at 2.20–2.36 Å
   Y (0.500, 0.500, 0.302): 4 O at 2.13–2.26 Å
   Mg (0.500, 0.500, 0.028): 4 O at 1.92–2.15 Å
   Cu (0.000, 0.500, 0.460): 2 O at 2.07 Å
   O (0.000, 0.000, 0.496): 2 Mg at 1.92 Å, 2 Cu at 2.07 Å
   O (0.000, 0.500, 0.221): 4 Y at 2.20–2.26 Å
   O (0.500, 0.000, 0.078): 2 Mg at 2.15 Å, 2 Y at 2.29 Å
   O (0.500, 0.000, 0.254): 4 Y at 2.13–2.36 Å

* * *

Polymorphs of Cu3YO6 (±6 kJ/mol)

a) P-1, 124.6 Å³ per formula unit, energy above the lowest 0.0 kJ/mol; a = 4.080 Å, b = 5.831 Å, c = 6.016 Å, α = 64.2 °, β = 78.7 °, γ = 76.6 °
   Y: 8 O at 2.26–2.50 Å
   Cu: 4 O at 1.80–1.85 Å
   O: 2 Cu at 1.80–1.85 Å, 1 to 2 Y at 2.26–2.50 Å
b) P2_1, 122.7 Å³ per formula unit, energy above the lowest 63.2 kJ/mol; a = 3.536 Å, b = 8.575 Å, c = 8.117 Å, β = 94.4 °
   Y: 6 O at 2.23–2.29 Å
   Cu: 4 O at 1.78–1.89 Å
   O: 1 to 3 Cu at 1.78–1.89 Å, 0 to 2 Y at 2.23–2.29 Å

* * *

Cu3YA4O12, A = Cr, Mo and W, space group Im-3 (No. 204) (±0.03 eV per atom)

compound    a (Å)  A–O distance (Å)  energy of formation (eV per formula unit)
Cu3YCr4O12  7.229  1.91              -39.54
Cu3YMo4O12  7.519  1.98              -36.82
Cu3YW4O12   7.571  1.97              -36.98

* * *

Polymorphs of CuYO2 (±0.6 kcal/mol)

a) P6_3/mmc, 60.9 Å³ per formula unit, energy above the lowest 0.0 kcal/mol; a = 3.515 Å, c = 11.384 Å
   Y (0.000, 0.000, 0.000): 6 O at 2.27 Å
   Cu (0.667, 0.333, 0.750): 2 O at 1.82 Å
   O (0.333, 0.667, 0.410): 1 Cu at 1.82 Å, 3 Y at 2.27 Å
b) R-3m, 60.9 Å³ per formula unit, energy above the lowest 0.0 kcal/mol; a = 3.515 Å, c = 17.078 Å
   Y (0.000, 0.000, 0.500): 6 O at 2.27 Å
   Cu (0.667, 0.333, 0.333): 2 O at 1.82 Å
   O (0.333, 0.667, 0.560): 1 Cu at 1.82 Å, 3 Y at 2.27 Å

* * *

Cu3YJ4O12, J = Ti, V, Cr, Co and Ni, space group Im-3 (No. 204) (±0.03 eV/atom)

compound    a (Å)  formation energy from the elements (eV/atom)
Cu3YTi4O12  7.378  −2.676
Cu3YV4O12   7.277  −2.241
Cu3YCr4O12  7.229  −1.977
Cu3YCo4O12  7.075  −1.403
Cu3YNi4O12  7.144  −1.271

* * *

Polymorphs of Mg6YCu (±5 kJ/mol)

a) Amm2, 177.7 Å³ per formula unit, energy above the lowest 4.1 kJ/mol; a = 4.878 Å, b = 6.177 Å, c = 11.794 Å
   Y (0.000, 0.500, 0.305): 2 Cu at 3.08 Å, 10 Mg at 3.13–3.53 Å
   Mg (0.000, 0.749, 0.074): 7 Mg at 2.94–3.19 Å, 2 Cu at 3.01 Å, 2 Y at 3.13–3.53 Å
   Mg (0.000, 0.000, 0.346): 8 Mg at 3.06–3.10 Å, 2 Y at 3.13 Å
   Mg (0.500, 0.251, 0.435): 1 Cu at 2.93 Å, 8 Mg at 2.94–3.37 Å, 2 Y at 3.26 Å
   Mg (0.500, 0.000, 0.189): 10 Mg at 3.06–3.37 Å, 2 Cu at 3.13 Å
   Cu (0.500, 0.500, 0.146): 8 Mg at 2.93–3.13 Å, 2 Y at 3.08 Å
b) Amm2, 179.8 Å³ per formula unit, energy above the lowest 0.0 kJ/mol; a = 4.899 Å, b = 5.989 Å, c = 12.252 Å
   Y (0.500, 0.000, 0.193): 2 Cu at 3.10 Å, 14 Mg at 3.12–4.08 Å
   Mg (0.500, 0.251, 0.437): 1 Cu at 2.76 Å, 8 Mg at 2.98–3.34 Å, 2 Y at 3.36–3.46 Å
   Mg (0.000, 0.747, 0.080): 2 Cu at 2.92 Å, 6 Mg at 2.96–3.18 Å, 2 Y at 3.19 Å
   Mg (0.000, 0.000, 0.350): 8 Mg at 3.06–3.18 Å, 2 Y at 3.12 Å
   Mg (0.000, 0.500, 0.297): 8 Mg at 3.05–3.34 Å, 2 Cu at 3.22 Å, 4 Y at 4.08 Å
   Cu (0.500, 0.500, 0.126): 8 Mg at 2.76–3.22 Å, 2 Y at 3.10 Å

* * *

Average voltages against Zn, lowest structures at 0 K (±0.12 V)

YCuP2: step YCuP2 to YCuZnP2; Zn per unit of it 0 to 1; voltage against Zn metal 0.24 V.

* * *

Polymorphs of YCu2 (±7 meV/atom)

A) Imma, 53.2 Å³ per formula unit, energy above the lowest 0 meV/atom
   Y: 12 Cu at 2.95–3.11 Å, 6 Y at 3.46–4.30 Å
   Cu: 4 Cu at 2.48–2.68 Å, 6 Y at 2.95–3.11 Å
B) Fd-3m, 51.2 Å³ per formula unit, energy above the lowest 117 meV/atom
   Y: 12 Cu at 3.08 Å, 4 Y at 3.21 Å
   Cu: 6 Cu at 2.62 Å, 6 Y at 3.08 Å
C) P6_3/mmc, 50.7 Å³ per formula unit, energy above the lowest 81 meV/atom
   Y: 12 Cu at 2.99–3.11 Å, 4 Y at 3.18–3.30 Å
   Cu: 6 Cu at 2.59 Å, 6 Y at 3.08 Å
   Cu: 6 Cu at 2.59–2.67 Å, 6 Y at 2.99–3.11 Å

* * *

X2LiYF6, X = K, Rb and Cs, space group Fm-3m (No. 225) (±0.03 eV per atom)

{"compound": "K2LiYF6", "a (Å)": "8.345", "volume per formula unit (Å³)": "145.3", "formation energy from the elements (eV per formula unit)": "-36.02"}
{"compound": "Rb2LiYF6", "a (Å)": "8.484", "volume per formula unit (Å³)": "152.6", "formation energy from the elements (eV per formula unit)": "-36.14"}
{"compound": "Cs2LiYF6", "a (Å)": "8.744", "volume per formula unit (Å³)": "167.1", "formation energy from the elements (eV per formula unit)": "-36.07"}